Relaxed crystal structures (computed, from a machine-learned potential, ±3 kJ/mol per atom)

### Li2MnPO4F
Space group Pnma (No. 62), 72 atoms in the conventional cell
Cell: a = 10.462 Å, b = 6.501 Å, c = 10.999 Å
Li ×4 at 0.5247 0.7500 0.2278; neighbours 1 F at 1.86 Å, 4 O at 2.04–2.18 Å
Li ×4 at 0.7343 0.2500 0.4158; neighbours 1 F at 1.87 Å, 4 O at 2.06–2.16 Å
Li ×8 at 0.7390 0.5105 0.1689; neighbours 4 O at 2.02–2.23 Å
Mn ×4 at 0.5000 0.0000 0.5000; neighbours 4 O at 2.11–2.14 Å, 2 F at 2.18 Å
Mn ×4 at 0.5000 0.0000 0.0000; neighbours 4 O at 2.10–2.13 Å, 2 F at 2.18 Å
P ×4 at 0.5129 0.7500 0.7550; neighbours 4 O at 1.54 Å
P ×4 at 0.7471 0.7500 0.4165; neighbours 4 O at 1.52–1.54 Å
O ×4 at 0.5344 0.2500 0.3781; neighbours 1 P at 1.55 Å, 1 Li at 2.13 Å, 2 Mn at 2.14 Å
O ×8 at 0.5444 0.0589 0.1833; neighbours 1 P at 1.54 Å, 2 Li at 2.08 Å, 1 Mn at 2.10 Å
O ×4 at 0.6060 0.2500 0.9270; neighbours 1 P at 1.54 Å, 2 Mn at 2.13 Å, 1 Li at 2.18 Å
O ×4 at 0.6597 0.7500 0.7583; neighbours 1 P at 1.54 Å, 3 Li at 2.06–2.23 Å
O ×8 at 0.6980 0.5565 0.4828; neighbours 1 P at 1.54 Å, 1 Mn at 2.11 Å, 2 Li at 2.16–2.19 Å
O ×4 at 0.7106 0.7500 0.2823; neighbours 1 P at 1.52 Å, 3 Li at 2.02–2.04 Å
F ×4 at 0.5564 0.2500 0.6215; neighbours 1 Li at 1.86 Å, 2 Mn at 2.18 Å
F ×4 at 0.6344 0.7500 0.0306; neighbours 1 Li at 1.87 Å, 2 Mn at 2.18 Å
Volume 93.5 Å³ per formula unit, formation energy −2342 kJ/mol

### K2InGaI6
Space group Fm-3m (No. 225), 40 atoms in the conventional cell
Cell: a = 11.815 Å
K ×8 at 0.2500 0.2500 0.7500; neighbours 12 I at 4.18 Å
In ×4 at 0.5000 0.0000 0.0000; neighbours 6 I at 2.89 Å
Ga ×4 at 0.0000 0.0000 0.0000; neighbours 6 I at 3.02 Å
I ×24 at 0.2557 0.5000 0.5000; neighbours 1 In at 2.89 Å, 1 Ga at 3.02 Å, 4 K at 4.18 Å
Volume 412.3 Å³ per formula unit, formation energy −885 kJ/mol